Crystal structures (calculated, machine-learned potential, ±0.7 kcal/mol per atom)

SrAl2S4
Space group Cccm (No. 66), 28 atoms in the conventional cell
Cell: a = 5.908 Å, b = 10.412 Å, c = 10.450 Å
Sr ×4 at 0.0000 0.0000 0.7500
Al ×8 at 0.5011 0.2386 0.5000
S ×8 at 0.2665 0.4126 0.5000
S ×8 at 0.2500 0.2500 0.8369
Volume 160.7 Å³ per formula unit, formation energy −282 kcal/mol

---

Na2Y4SiS5O24
Space group P1 (No. 1), 108 atoms in the conventional cell
Cell: a = 9.033 Å, b = 9.073 Å, c = 23.707 Å, α = 89.81 °, β = 89.87 °, γ = 60.22 °
Na: neighbours 4 to 6 O at 2.21–2.93 Å
Y: neighbours 6 O at 2.01–2.42 Å
Si: neighbours 4 O at 1.60–1.65 Å
S: neighbours 4 O at 1.45–1.49 Å
O: neighbours 0 to 1 Si at 1.60–1.65 Å, 1 Y at 2.01–2.42 Å, 0 to 1 Na at 2.21–2.93 Å, 0 to 1 S at 1.45–1.49 Å
Volume 562.1 Å³ per formula unit, formation energy −2119 kcal/mol

---

Ca2YNbO6
Space group P2_1/c (No. 14), 20 atoms in the conventional cell
Cell: a = 5.567 Å, b = 5.798 Å, c = 9.751 Å, β = 124.70 °
Ca ×4 at 0.2616 0.9455 0.7467
Y ×2 at 0.0000 0.5000 0.5000
Nb ×2 at 0.5000 0.5000 0.0000
O ×4 at 0.1542 0.5483 0.7665
O ×4 at 0.2652 0.1839 0.5541
O ×4 at 0.3866 0.7151 0.5656
Volume 129.4 Å³ per formula unit, formation energy −792 kcal/mol